Mixtures of solids and their lowest-energy products at 0 K (computed, machine-learned potential)

HfF4 + Zr: no products of lower energy found
CoF2 + ZnF2: no products of lower energy found
2 SnI2 + Hf → 2 Sn + HfI4   -2.03 ± 0.14 eV

* * *

Hg2Br2 + Co ⟶ 2 Hg + CoBr2
Formation energies (eV): Hg2Br2 -1.97; Co 0.00; Hg 0.00; CoBr2 -2.10.
ΔE = 2×(0.00) + 1×(-2.10) − 1×(-1.97) − 1×(0.00) = -0.13 ± 0.1 eV

ThCl4 + NdCl3: no products of lower energy found

RbBr + Li: no products of lower energy found

5 Cr2Te3 + UTe3 ⟶ 2 Cr5Te8 + UTe2
Formation energies (eV): Cr2Te3 -1.770; UTe3 -3.385; Cr5Te8 -4.559; UTe2 -3.219.
ΔE = 2×(-4.559) + 1×(-3.219) − 5×(-1.770) − 1×(-3.385) ≈ -0.10 ± 0.9 eV

* * *

3 TcBr4 + 4 Pm → 3 Tc + 4 PmBr3   -2558 ± 40 kJ/mol
BaI2 + SiI4: no products of lower energy found
CeF3 + MnF2: no products of lower energy found
BeCl2 + Ni: no products of lower energy found
UO3 + 2 Sm → U + Sm2O3   -575 ± 11 kJ/mol
6 HfTe2 + 8 Sc → 3 Hf2Te + Sc2Te3 + 6 ScTe   -1054 ± 100 kJ/mol
MnSe + IrSe2: no products of lower energy found
2 NiO + Th → 2 Ni + ThO2   -760 ± 10 kJ/mol

* * *

5 SrO + 14 Ga ⟶ 3 SrGa4 + Sr2Ga2O5
Formation energies (eV): SrO -6.15; Ga 0.00; SrGa4 -2.34; Sr2Ga2O5 -24.69.
ΔE = 3×(-2.34) + 1×(-24.69) − 5×(-6.15) − 14×(0.00) = -0.96 ± 0.5 eV

Nd2Te3 + 2 Na ⟶ Na2Te + 2 NdTe
Formation energies (eV): Nd2Te3 -8.6154; Na 0.0000; Na2Te -3.3318; NdTe -3.3841.
ΔE = 1×(-3.3318) + 2×(-3.3841) − 1×(-8.6154) − 2×(0.0000) ≈ -1.48 ± 0.3 eV

Yb2O3 + Ag2O ⟶ 2 AgYbO2
Formation energies (eV): Yb2O3 -18.505; Ag2O -0.361; AgYbO2 -9.511.
ΔE = 2×(-9.511) − 1×(-18.505) − 1×(-0.361) ≈ -0.16 ± 0.13 eV